Crystal structures of Li3Sb2P3O12 (computed, ±13 kJ/mol)

a) P2_1/c, 247.8 Å³ per formula unit, relative energy 35.1 kJ/mol; a = 9.297 Å, b = 8.747 Å, c = 15.290 Å, β = 127.1 °
   Li: 4 to 5 O at 1.85–2.26 Å
   Sb: 3 O at 1.97–2.07 Å
   P: 4 O at 1.49–1.59 Å
   O: 1 P at 1.49–1.59 Å, 0 to 2 Li at 1.85–2.26 Å, 0 to 1 Sb at 1.97–2.07 Å

b) P2/c, 239.6 Å³ per formula unit, relative energy 77.0 kJ/mol; a = 8.225 Å, b = 9.275 Å, c = 12.750 Å, β = 99.9 °
   Li: 4 to 6 O at 1.84–2.25 Å
   Sb: 4 O at 2.01–2.24 Å
   P: 4 O at 1.50–1.58 Å
   O: 1 P at 1.50–1.58 Å, 0 to 2 Li at 1.84–2.25 Å, 0 to 1 Sb at 2.01–2.24 Å

c) C2/c, 241.0 Å³ per formula unit, relative energy 65.7 kJ/mol; a = 13.666 Å, b = 9.474 Å, c = 8.419 Å, β = 117.8 °
   Li: 4 to 6 O at 1.87–2.25 Å
   Sb: 4 O at 2.03–2.21 Å
   P: 4 O at 1.50–1.58 Å
   O: 1 P at 1.50–1.58 Å, 0 to 2 Li at 1.87–2.25 Å, 0 to 1 Sb at 2.03–2.21 Å

d) C2, 245.3 Å³ per formula unit, relative energy 40.5 kJ/mol; a = 8.258 Å, b = 5.509 Å, c = 21.565 Å, β = 90.3 °
   Li: 4 to 5 O at 1.88–2.37 Å
   Sb: 4 O at 1.97–2.27 Å
   P: 4 O at 1.51–1.59 Å
   O: 1 P at 1.51–1.59 Å, 0 to 1 Sb at 1.97–2.27 Å, 0 to 3 Li at 1.88–2.37 Å

e) P2_1/c, 258.3 Å³ per formula unit, relative energy 0.0 kJ/mol; a = 8.308 Å, b = 8.558 Å, c = 16.567 Å, β = 118.7 °
   Li: 5 O at 1.92–2.46 Å
   Sb: 4 to 5 O at 1.98–2.43 Å
   P: 4 O at 1.49–1.58 Å
   O: 1 P at 1.49–1.58 Å, 0 to 2 Li at 1.92–2.46 Å, 0 to 1 Sb at 1.98–2.43 Å

f) C2/c, 259.1 Å³ per formula unit, relative energy 56.3 kJ/mol; a = 14.770 Å, b = 9.435 Å, c = 9.053 Å, β = 124.8 °
   Li: 4 O at 1.92–2.15 Å
   Sb: 4 O at 2.04–2.27 Å
   P: 4 O at 1.50–1.59 Å
   O: 1 P at 1.50–1.59 Å, 1 Li at 1.92–2.15 Å, 0 to 1 Sb at 2.04–2.27 Å


Relaxed crystal structures (±0.03 eV/atom)

### LiSbP2O7
Space group P2_1/c (No. 14), 44 atoms in the conventional cell
Cell: a = 6.796 Å, b = 9.519 Å, c = 9.317 Å, β = 103.71 °
Li ×4; neighbours 4 O at 1.85–2.22 Å
Sb ×4; neighbours 4 O at 1.98–2.30 Å
P ×4; neighbours 4 O at 1.48–1.63 Å
P ×4; neighbours 4 O at 1.51–1.56 Å
O ×4; neighbours 1 P at 1.49 Å, 1 Li at 1.85 Å
O ×4; neighbours 1 P at 1.48 Å, 1 Li at 1.88 Å
O ×4; neighbours 1 P at 1.59 Å, 1 Sb at 2.03 Å, 1 Li at 2.22 Å
O ×4; neighbours 2 P at 1.56–1.63 Å
O ×4; neighbours 1 P at 1.51 Å, 1 Sb at 2.11 Å
O ×4; neighbours 1 P at 1.53 Å, 1 Sb at 1.98 Å
O ×4; neighbours 1 P at 1.51 Å, 1 Li at 2.06 Å, 1 Sb at 2.30 Å
Volume 146.4 Å³ per formula unit, formation energy -2.283 eV/atom

---

### Li5SbP4O14
Space group P-1 (No. 2), 48 atoms in the conventional cell
Cell: a = 7.297 Å, b = 8.214 Å, c = 9.761 Å, α = 77.67 °, β = 75.55 °, γ = 68.69 °
Li ×2; neighbours 4 O at 1.99–2.20 Å
Li ×2; neighbours 4 O at 1.94–2.17 Å
Li ×2; neighbours 4 O at 1.92–2.16 Å
Li ×2; neighbours 5 O at 1.97–2.36 Å
Li ×2; neighbours 5 O at 1.93–2.30 Å
Sb ×2; neighbours 4 O at 2.00–2.28 Å
P ×2; neighbours 4 O at 1.48–1.62 Å
P ×2; neighbours 4 O at 1.51–1.61 Å
P ×2; neighbours 4 O at 1.49–1.64 Å
P ×2; neighbours 4 O at 1.49–1.60 Å
O ×2; neighbours 1 P at 1.53 Å, 1 Li at 2.00 Å, 1 Sb at 2.28 Å
O ×2; neighbours 1 P at 1.48 Å, 1 Li at 1.99 Å
O ×2; neighbours 1 P at 1.49 Å, 1 Li at 1.92 Å
O ×2; neighbours 1 P at 1.51 Å, 2 Li at 1.94–2.20 Å
O ×2; neighbours 1 P at 1.59 Å, 1 Sb at 2.02 Å, 1 Li at 2.25 Å
O ×2; neighbours 1 P at 1.51 Å, 3 Li at 1.93–2.16 Å
O ×2; neighbours 2 P at 1.62–1.64 Å, 1 Li at 2.17 Å
O ×2; neighbours 1 P at 1.49 Å, 2 Li at 1.97–1.99 Å
O ×2; neighbours 1 P at 1.49 Å, 2 Li at 1.93–2.00 Å
O ×2; neighbours 2 P at 1.60 Å
O ×2; neighbours 1 P at 1.54 Å, 1 Li at 2.04 Å, 1 Sb at 2.17 Å
O ×2; neighbours 1 P at 1.55 Å, 1 Sb at 2.00 Å, 1 Li at 2.14 Å
O ×2; neighbours 1 P at 1.51 Å, 3 Li at 2.04–2.36 Å
O ×2; neighbours 1 P at 1.51 Å, 3 Li at 2.01–2.30 Å
Volume 261.4 Å³ per formula unit, formation energy -2.470 eV/atom


Relaxed crystal structures (±3 kJ/mol per atom)

SbPO6
Space group P2_1/c (No. 14), 32 atoms in the conventional cell
Cell: a = 7.535 Å, b = 11.488 Å, c = 5.018 Å, β = 109.10 °
Sb ×4 at 0.4293 0.6692 0.2206; neighbours 6 O at 1.90–2.23 Å
P ×4 at 0.7249 0.9051 0.3391; neighbours 4 O at 1.44–1.64 Å
O ×4 at 0.5859 0.8232 0.4512; neighbours 1 P at 1.64 Å, 2 Sb at 2.07–2.23 Å
O ×4 at 0.9156 0.8633 0.4373; neighbours 1 P at 1.44 Å
O ×4 at 0.6289 0.9107 0.0097; neighbours 1 P at 1.57 Å, 1 Sb at 1.94 Å
O ×4 at 0.6872 0.0277 0.4476; neighbours 1 P at 1.57 Å, 1 Sb at 1.91 Å
O ×4 at 0.2963 0.7882 0.9679; neighbours 2 Sb at 1.90 Å
O ×4 at 0.0384 0.9552 0.9873; neighbours 1 O at 1.21 Å
Volume 102.6 Å³ per formula unit, formation energy -1221 kJ/mol

Sb5PO10
Space group P2_12_12_1 (No. 19), 64 atoms in the conventional cell
Cell: a = 6.787 Å, b = 7.051 Å, c = 19.759 Å
Sb ×4 at 0.1122 0.0377 0.0010; neighbours 4 O at 1.93–2.25 Å
Sb ×4 at 0.9087 0.2358 0.8547; neighbours 3 O at 1.96–1.98 Å
Sb ×4 at 0.3521 0.5285 0.8414; neighbours 4 O at 1.97–2.21 Å
Sb ×4 at 0.5927 0.5164 0.6965; neighbours 3 O at 1.96–2.08 Å
Sb ×4 at 0.8783 0.7339 0.8127; neighbours 4 O at 1.98–2.32 Å
P ×4 at 0.1003 0.5937 0.0265; neighbours 4 O at 1.53–1.58 Å
O ×4 at 0.2877 0.4740 0.0215; neighbours 1 P at 1.53 Å, 1 Sb at 2.25 Å
O ×4 at 0.4272 0.0341 0.9949; neighbours 1 P at 1.54 Å, 1 Sb at 2.14 Å
O ×4 at 0.0319 0.4892 0.8454; neighbours 3 Sb at 1.98–2.19 Å
O ×4 at 0.6535 0.9168 0.7526; neighbours 3 Sb at 2.02–2.32 Å
O ×4 at 0.1162 0.7621 0.9744; neighbours 1 P at 1.58 Å, 1 Sb at 2.01 Å
O ×4 at 0.5708 0.8228 0.9028; neighbours 1 P at 1.53 Å
O ×4 at 0.1243 0.1332 0.9096; neighbours 2 Sb at 1.93–1.96 Å
O ×4 at 0.7717 0.7282 0.1992; neighbours 2 Sb at 1.96 Å
O ×4 at 0.8481 0.4468 0.2989; neighbours 3 Sb at 2.01–2.21 Å
O ×4 at 0.5677 0.3631 0.2203; neighbours 2 Sb at 1.96–1.98 Å
Volume 236.4 Å³ per formula unit, formation energy -2651 kJ/mol

Sb5P6O24
Space group P1 (No. 1), 35 atoms in the conventional cell
Cell: a = 8.423 Å, b = 8.625 Å, c = 8.830 Å, α = 111.59 °, β = 103.46 °, γ = 112.08 °
Sb ×1 at 0.4972 0.1693 0.4387; neighbours 5 O at 2.03–2.43 Å
Sb ×1 at 0.7107 0.5272 0.0370; neighbours 6 O at 1.92–1.95 Å
Sb ×1 at 0.4626 0.6702 0.4751; neighbours 4 O at 1.96–2.30 Å
Sb ×1 at 0.0167 0.0318 0.7200; neighbours 5 O at 1.94–2.09 Å
Sb ×1 at 0.3210 0.7917 0.8513; neighbours 4 O at 1.98–2.31 Å
P ×1 at 0.5855 0.8396 0.1964; neighbours 4 O at 1.49–1.56 Å
P ×1 at 0.3105 0.3708 0.6730; neighbours 4 O at 1.51–1.54 Å
P ×1 at 0.3742 0.2941 0.1322; neighbours 4 O at 1.51–1.54 Å
P ×1 at 0.7028 0.0945 0.8431; neighbours 4 O at 1.51–1.57 Å
P ×1 at 0.1366 0.7868 0.3921; neighbours 4 O at 1.51–1.55 Å
P ×1 at 0.8817 0.6271 0.7563; neighbours 4 O at 1.51–1.56 Å
O ×1 at 0.7054 0.2831 0.9518; neighbours 1 P at 1.54 Å, 1 Sb at 1.94 Å
O ×1 at 0.1494 0.9212 0.5740; neighbours 1 P at 1.55 Å, 1 Sb at 2.09 Å
O ×1 at 0.3855 0.7188 0.0345; neighbours 1 P at 1.56 Å, 1 Sb at 1.98 Å
O ×1 at 0.6610 0.0514 0.2762; neighbours 1 P at 1.49 Å, 1 Sb at 2.43 Å
O ×1 at 0.5714 0.4431 0.1657; neighbours 1 P at 1.54 Å, 1 Sb at 1.95 Å
O ×1 at 0.9133 0.1643 0.8704; neighbours 1 P at 1.57 Å, 1 Sb at 2.00 Å
O ×1 at 0.5729 0.9956 0.6430; neighbours 1 P at 1.53 Å, 1 Sb at 2.30 Å
O ×1 at 0.2180 0.6648 0.4295; neighbours 1 P at 1.54 Å, 1 Sb at 1.98 Å
O ×1 at 0.0347 0.5786 0.7349; neighbours 1 P at 1.53 Å, 1 Sb at 2.09 Å
O ×1 at 0.4798 0.4024 0.8196; neighbours 1 P at 1.54 Å, 1 Sb at 1.95 Å
O ×1 at 0.2909 0.4047 0.2258; neighbours 1 P at 1.51 Å, 1 Sb at 2.12 Å
O ×1 at 0.2400 0.8951 0.3125; neighbours 1 P at 1.51 Å, 1 Sb at 2.15 Å
O ×1 at 0.2586 0.1677 0.9271; neighbours 1 P at 1.53 Å, 1 Sb at 1.94 Å
O ×1 at 0.5611 0.7760 0.3332; neighbours 1 P at 1.52 Å, 1 Sb at 1.96 Å
O ×1 at 0.3974 0.1616 0.2018; neighbours 1 P at 1.53 Å, 1 Sb at 2.03 Å
O ×1 at 0.6364 0.9548 0.9098; neighbours 1 P at 1.51 Å, 1 Sb at 2.31 Å
O ×1 at 0.1280 0.2647 0.6881; neighbours 1 P at 1.53 Å, 1 Sb at 2.03 Å
O ×1 at 0.3350 0.5644 0.6927; neighbours 1 P at 1.54 Å, 1 Sb at 2.01 Å
O ×1 at 0.9557 0.8428 0.8137; neighbours 1 P at 1.55 Å, 1 Sb at 2.04 Å
O ×1 at 0.3061 0.2607 0.4919; neighbours 1 P at 1.51 Å, 1 Sb at 2.11 Å
O ×1 at 0.9270 0.6410 0.2603; neighbours 1 P at 1.53 Å, 1 Sb at 1.93 Å
O ×1 at 0.8655 0.6121 0.9232; neighbours 1 P at 1.56 Å, 1 Sb at 1.92 Å
O ×1 at 0.7163 0.7737 0.1281; neighbours 1 P at 1.56 Å, 1 Sb at 1.95 Å
O ×1 at 0.6968 0.4997 0.5887; neighbours 1 P at 1.51 Å, 1 Sb at 2.30 Å
Volume 498.8 Å³ per formula unit, formation energy -6834 kJ/mol


Crystal structures of LiSbP2O7 (±1.7 kcal/mol)

A) P2_1/c, 140.0 Å³ per formula unit, relative energy 9.9 kcal/mol; a = 8.076 Å, b = 9.474 Å, c = 8.181 Å, β = 116.5 °
   Li: 3 O at 1.84–1.99 Å
   Sb: 5 O at 1.99–2.42 Å
   P: 4 O at 1.48–1.62 Å
   O: 1 to 2 P at 1.48–1.62 Å, 0 to 1 Li at 1.84–1.99 Å, 0 to 1 Sb at 1.99–2.42 Å
B) P2_1/c, 146.7 Å³ per formula unit, relative energy 13.1 kcal/mol; a = 8.270 Å, b = 16.939 Å, c = 8.390 Å, β = 93.3 °
   Li: 4 O at 1.85–2.20 Å
   Sb: 3 to 4 O at 1.97–2.24 Å
   P: 4 O at 1.48–1.64 Å
   O: 1 to 2 P at 1.48–1.64 Å, 0 to 1 Sb at 1.97–2.24 Å, 0 to 1 Li at 1.85–2.20 Å
C) P2_1/c, 134.4 Å³ per formula unit, relative energy 0.6 kcal/mol; a = 7.005 Å, b = 9.241 Å, c = 8.961 Å, β = 112.0 °
   Li: 5 O at 1.94–2.32 Å
   Sb: 4 O at 2.02–2.29 Å
   P: 4 O at 1.48–1.61 Å
   O: 1 to 2 P at 1.48–1.61 Å, 0 to 1 Li at 1.94–2.32 Å, 0 to 1 Sb at 2.02–2.29 Å
D) P2_1/c, 128.4 Å³ per formula unit, relative energy 0.0 kcal/mol; a = 4.960 Å, b = 8.307 Å, c = 13.386 Å, β = 111.4 °
   Li: 5 O at 1.92–2.33 Å
   Sb: 4 O at 2.00–2.25 Å
   P: 4 O at 1.47–1.61 Å
   O: 1 to 2 P at 1.47–1.61 Å, 0 to 1 Li at 1.92–2.33 Å, 0 to 1 Sb at 2.00–2.25 Å